Crystal structures (calculated, ±0.05 eV per atom)

### TaAlSi
Space group P3_212 (No. 153), 9 atoms in the conventional cell
Cell: a = 4.873 Å, c = 6.721 Å
Ta ×3 at 0.3685 0.1843 0.5000
Al ×3 at 0.6810 0.8405 0.5000
Si ×3 at 0.0254 0.5127 0.5000
Volume 46.1 Å³ per formula unit, formation energy -1.10 eV per formula unit

---

### Ba2Cu3TmO7
Space group Pmmm (No. 47), 13 atoms in the conventional cell
Cell: a = 3.792 Å, b = 3.855 Å, c = 11.593 Å
Ba ×2 at 0.5000 0.0000 0.1838
Tm ×1 at 0.5000 0.0000 0.5000
Cu ×2 at 0.0000 0.5000 0.6427
Cu ×1 at 0.0000 0.5000 0.0000
O ×2 at 0.5000 0.5000 0.3807
O ×2 at 0.0000 0.5000 0.8406
O ×2 at 0.0000 0.0000 0.3802
O ×1 at 0.0000 0.0000 0.0000
Volume 169.4 Å³ per formula unit, formation energy -27.38 eV per formula unit

---

### Na2LiCuP2O7
Space group P2_1/c (No. 14), 52 atoms in the conventional cell
Cell: a = 5.455 Å, b = 13.211 Å, c = 10.517 Å, β = 120.97 °
Na ×4 at 0.0527 0.3603 0.3599
Na ×4 at 0.5985 0.8067 0.3426
Li ×4 at 0.6574 0.3799 0.5075
Cu ×4 at 0.0128 0.1312 0.3088
P ×4 at 0.6916 0.1714 0.4589
P ×4 at 0.6460 0.5481 0.3084
O ×4 at 0.5679 0.0672 0.3662
O ×4 at 0.9504 0.1997 0.4441
O ×4 at 0.4608 0.2512 0.3861
O ×4 at 0.2218 0.8505 0.3842
O ×4 at 0.5711 0.6201 0.3955
O ×4 at 0.9503 0.5681 0.3391
O ×4 at 0.6087 0.4384 0.3320
Volume 162.5 Å³ per formula unit, formation energy -30.16 eV per formula unit

---

### Zr2P2SO12
Space group Pc (No. 7), 68 atoms in the conventional cell
Cell: a = 8.888 Å, b = 8.954 Å, c = 15.132 Å, β = 125.31 °
Zr ×2 at 0.1348 0.2878 0.3818
Zr ×2 at 0.8710 0.7830 0.1145
Zr ×2 at 0.6338 0.2179 0.8835
Zr ×2 at 0.3719 0.7118 0.6248
P ×2 at 0.0363 0.1375 0.1438
P ×2 at 0.7522 0.8676 0.8541
P ×2 at 0.2535 0.3632 0.6468
P ×2 at 0.5339 0.5009 0.0037
S ×2 at 0.9626 0.6393 0.3544
S ×2 at 0.4648 0.9997 0.4976
O ×2 at 0.7006 0.6038 0.0657
O ×2 at 0.3021 0.0958 0.4406
O ×2 at 0.4391 0.8880 0.5575
O ×2 at 0.5615 0.3888 0.9383
O ×2 at 0.9347 0.7472 0.2737
O ×2 at 0.0685 0.2421 0.2329
O ×2 at 0.5894 0.7700 0.7705
O ×2 at 0.4164 0.2657 0.7287
O ×2 at 0.3609 0.4077 0.4251
O ×2 at 0.6302 0.9139 0.0734
O ×2 at 0.4799 0.0718 0.9157
O ×2 at 0.5108 0.5809 0.5835
O ×2 at 0.9732 0.4874 0.3218
O ×2 at 0.0189 0.9772 0.1711
O ×2 at 0.6981 0.0318 0.8320
O ×2 at 0.3055 0.5285 0.6713
O ×2 at 0.0930 0.6641 0.1557
O ×2 at 0.9144 0.1633 0.3486
O ×2 at 0.1979 0.8488 0.6345
O ×2 at 0.8044 0.3557 0.8611
O ×2 at 0.1321 0.6759 0.4585
O ×2 at 0.8582 0.1818 0.0365
O ×2 at 0.8010 0.8254 0.9657
O ×2 at 0.1944 0.3274 0.5326
Volume 245.7 Å³ per formula unit, formation energy -47.50 eV per formula unit